LaCl3O12 polymorphs (computed, ±2 kcal/mol)

a) R3c, 257.6 Å³ per formula unit, energy above the lowest 10.3 kcal/mol; a = 8.336 Å, c = 25.678 Å
   La (0.000, 0.000, 0.060): 9 O at 2.47–2.57 Å, 6 Cl at 3.17–3.80 Å
   Cl (0.309, 0.322, 0.167): 4 O at 1.40–1.46 Å, 2 La at 3.17–3.80 Å
   O (0.765, 0.581, 0.322): 1 Cl at 1.46 Å, 1 La at 2.57 Å
   O (0.173, 0.245, 0.125): 1 Cl at 1.45 Å, 1 La at 2.47 Å
   O (0.820, 0.595, 0.172): 1 Cl at 1.40 Å
   O (0.212, 0.319, 0.214): 1 Cl at 1.46 Å, 1 La at 2.57 Å

b) P6_3/m, 221.3 Å³ per formula unit, energy above the lowest 0.0 kcal/mol; a = 9.285 Å, c = 5.926 Å
   La (0.667, 0.333, 0.250): 9 O at 2.51–2.54 Å, 9 Cl at 3.76–3.85 Å
   Cl (0.711, 0.617, 0.750): 4 O at 1.40–1.45 Å, 3 La at 3.76–3.85 Å
   O (0.805, 0.791, 0.750): 1 Cl at 1.40 Å
   O (0.466, 0.444, 0.250): 1 Cl at 1.45 Å, 1 La at 2.54 Å
   O (0.749, 0.549, 0.553): 1 Cl at 1.45 Å, 1 La at 2.51 Å